Crystal structures (calculated, machine-learned potential, ±0.05 eV per atom)

LiFeBO3
Space group P-6 (No. 174), 18 atoms in the conventional cell
Cell: a = 8.062 Å, c = 3.082 Å
Li ×3 at 0.6833 0.0510 0.0000; neighbours 4 O at 1.93–1.96 Å
Fe ×3 at 0.6571 0.6968 0.5000; neighbours 5 O at 2.01–2.12 Å
B ×1 at 0.0000 0.0000 0.0000; neighbours 3 O at 1.38 Å
B ×1 at 0.6667 0.3333 0.5000; neighbours 3 O at 1.38 Å
B ×1 at 0.3333 0.6667 0.0000; neighbours 3 O at 1.38 Å
O ×3 at 0.7534 0.2230 0.5000; neighbours 1 B at 1.38 Å, 2 Li at 1.96 Å, 1 Fe at 2.01 Å
O ×3 at 0.0890 0.1967 0.0000; neighbours 1 B at 1.38 Å, 1 Li at 1.95 Å, 2 Fe at 2.10 Å
O ×3 at 0.4138 0.8632 0.0000; neighbours 1 B at 1.38 Å, 1 Li at 1.93 Å, 2 Fe at 2.12 Å
Volume 57.8 Å³ per formula unit, formation energy -13.45 eV per formula unit

---

SmB2C2
Space group P4_2/mmc (No. 131), 10 atoms in the conventional cell
Cell: a = 3.799 Å, c = 7.365 Å
Sm ×2 at 0.0000 0.0000 0.7500; neighbours 8 C at 2.74 Å, 8 B at 2.77 Å, 6 Sm at 3.68–3.80 Å
B ×4 at 0.2154 0.5000 0.0000; neighbours 2 C at 1.61 Å, 1 B at 1.64 Å, 4 Sm at 2.77 Å
C ×4 at 0.5000 0.1869 0.0000; neighbours 1 C at 1.42 Å, 2 B at 1.61 Å, 4 Sm at 2.74 Å
Volume 53.1 Å³ per formula unit, formation energy -1.96 eV per formula unit
Same arrangement of atoms: HoB2C2, YbB2C2, LuB2C2, TmB2C2